Relaxed crystal structures (calculated, ±3 kJ/mol per atom)

K2CuS2O10
Space group P2_1/c (No. 14), 60 atoms in the conventional cell
Cell: a = 11.819 Å, b = 10.131 Å, c = 7.679 Å, β = 91.55 °
K ×4 at 0.4058 0.0424 0.2419; neighbours 9 O at 2.67–3.35 Å
K ×4 at 0.1227 0.2624 0.4643; neighbours 9 O at 2.72–2.97 Å
Cu ×4 at 0.2254 0.6644 0.3007; neighbours 5 O at 1.76–2.40 Å
S ×4 at 0.3356 0.4083 0.2386; neighbours 4 O at 1.44–1.57 Å
S ×4 at 0.1195 0.9106 0.2311; neighbours 4 O at 1.44–1.54 Å
O ×4 at 0.3873 0.4639 0.0869; neighbours 1 S at 1.44 Å, 2 K at 2.67–2.86 Å
O ×4 at 0.2907 0.2758 0.2125; neighbours 1 S at 1.46 Å, 3 K at 2.73–2.81 Å
O ×4 at 0.4078 0.4194 0.3942; neighbours 1 S at 1.45 Å, 2 K at 2.70–2.76 Å
O ×4 at 0.2240 0.4865 0.2740; neighbours 1 S at 1.57 Å, 1 Cu at 1.81 Å, 1 K at 2.97 Å
O ×4 at 0.1416 0.0505 0.2301; neighbours 1 S at 1.44 Å, 3 K at 2.79–3.12 Å
O ×4 at 0.0208 0.8702 0.3265; neighbours 1 S at 1.45 Å, 2 K at 2.72–2.97 Å
O ×4 at 0.2260 0.8467 0.3145; neighbours 1 S at 1.54 Å, 1 Cu at 1.85 Å, 1 K at 2.97 Å
O ×4 at 0.1083 0.8570 0.0504; neighbours 1 S at 1.49 Å, 1 Cu at 2.40 Å, 1 K at 2.89 Å
O ×4 at 0.3599 0.8367 0.9050; neighbours 1 Cu at 1.76 Å, 2 K at 3.26–3.35 Å
O ×4 at 0.0864 0.6637 0.1822; neighbours 1 Cu at 1.86 Å, 1 K at 2.87 Å
Volume 229.8 Å³ per formula unit, formation energy −1748 kJ/mol

K2Cu3S3O13
Space group C2/c (No. 15), 168 atoms in the conventional cell
Cell: a = 18.884 Å, b = 9.474 Å, c = 14.191 Å, β = 110.50 °
K ×8 at 0.8035 0.7421 0.8750; neighbours 7 O at 2.74–3.17 Å
K ×8 at 0.8266 0.7442 0.4401; neighbours 7 O at 2.52–3.14 Å
Cu ×8 at 0.5790 0.2537 0.2947; neighbours 4 O at 1.94–1.96 Å
Cu ×8 at 0.5137 0.4773 0.8596; neighbours 5 O at 1.92–2.34 Å
Cu ×8 at 0.9797 0.5195 0.8420; neighbours 5 O at 1.93–2.19 Å
S ×8 at 0.8512 0.9648 0.7160; neighbours 4 O at 1.45–1.49 Å
S ×8 at 0.9918 0.7501 0.0095; neighbours 4 O at 1.47 Å
S ×8 at 0.8527 0.4738 0.1354; neighbours 4 O at 1.44–1.49 Å
O ×8 at 0.6214 0.9280 0.2582; neighbours 1 S at 1.48 Å, 1 Cu at 2.00 Å, 1 K at 3.17 Å
O ×8 at 0.8854 0.0878 0.1435; neighbours 1 S at 1.48 Å, 1 Cu at 2.02 Å, 1 K at 3.14 Å
O ×8 at 0.5356 0.3539 0.9741; neighbours 1 S at 1.48 Å, 1 Cu at 1.93 Å, 1 K at 2.67 Å
O ×8 at 0.7168 0.9052 0.4239; neighbours 1 S at 1.44 Å, 2 K at 2.52–2.74 Å
O ×8 at 0.9526 0.6729 0.4077; neighbours 1 S at 1.47 Å, 1 Cu at 2.19 Å, 1 K at 2.66 Å
O ×8 at 0.8393 0.3709 0.6310; neighbours 1 S at 1.49 Å, 1 Cu at 1.94 Å, 1 K at 2.93 Å
O ×8 at 0.9499 0.6519 0.9280; neighbours 1 S at 1.48 Å, 1 Cu at 1.96 Å, 1 K at 2.74 Å
O ×8 at 0.5958 0.4411 0.6791; neighbours 1 S at 1.49 Å, 1 Cu at 1.97 Å, 1 K at 2.96 Å
O ×8 at 0.5638 0.6763 0.9573; neighbours 1 S at 1.47 Å, 1 Cu at 2.34 Å, 1 K at 2.89 Å
O ×8 at 0.8377 0.1196 0.7005; neighbours 1 S at 1.49 Å, 1 Cu at 1.96 Å, 1 K at 2.76 Å
O ×8 at 0.5884 0.0586 0.9090; neighbours 1 S at 1.49 Å, 1 Cu at 1.97 Å, 1 K at 2.80 Å
O ×8 at 0.7198 0.6045 0.2969; neighbours 1 S at 1.45 Å, 2 K at 2.66–2.74 Å
O ×4 at 0.0000 0.1053 0.7500; neighbours 4 Cu at 1.92–1.94 Å
O ×4 at 0.5000 0.1099 0.2500; neighbours 4 Cu at 1.93–1.95 Å
Volume 297.2 Å³ per formula unit, formation energy −3212 kJ/mol

K2Cu5TeS3O19
Space group P2_1/m (No. 11), 60 atoms in the conventional cell
Cell: a = 7.438 Å, b = 11.794 Å, c = 9.373 Å, β = 111.06 °
K ×2 at 0.9740 0.2500 0.5384; neighbours 9 O at 2.49–3.32 Å
K ×2 at 0.0000 0.5000 0.0000; neighbours 10 O at 2.68–3.37 Å
Cu ×4 at 0.4714 0.3759 0.7294; neighbours 6 O at 1.85–2.45 Å
Cu ×4 at 0.5155 0.3673 0.2799; neighbours 5 O at 1.79–2.34 Å
Cu ×2 at 0.5000 0.5000 0.0000; neighbours 6 O at 1.81–2.44 Å
Te ×2 at 0.7804 0.2500 0.0848; neighbours 3 O at 1.90–1.93 Å
S ×4 at 0.2084 0.4548 0.3995; neighbours 4 O at 1.44–1.54 Å
S ×2 at 0.2053 0.2500 0.9406; neighbours 4 O at 1.47 Å
O ×2 at 0.5931 0.2500 0.6884; neighbours 2 Cu at 1.85 Å
O ×4 at 0.6149 0.4875 0.2052; neighbours 3 Cu at 1.81–1.91 Å
O ×2 at 0.4383 0.2500 0.3644; neighbours 2 Cu at 1.79 Å
O ×2 at 0.6634 0.2500 0.2385; neighbours 2 Cu at 1.89 Å, 1 Te at 1.93 Å, 1 K at 2.93 Å
O ×4 at 0.6442 0.3734 0.9625; neighbours 1 Te at 1.90 Å, 2 Cu at 1.94–2.10 Å, 1 K at 2.95 Å
O ×4 at 0.3700 0.4727 0.3352; neighbours 1 S at 1.54 Å, 2 Cu at 1.84–2.34 Å, 1 K at 3.37 Å
O ×4 at 0.2858 0.3530 0.0318; neighbours 1 S at 1.48 Å, 2 Cu at 2.34–2.44 Å, 1 K at 2.68 Å
O ×4 at 0.2724 0.3708 0.5235; neighbours 1 S at 1.47 Å, 1 Cu at 1.97 Å, 1 K at 2.68 Å
O ×2 at 0.2577 0.2500 0.8030; neighbours 1 S at 1.47 Å, 2 Cu at 2.45 Å, 1 K at 2.62 Å
O ×4 at 0.0397 0.4116 0.2772; neighbours 1 S at 1.45 Å, 2 K at 2.72–3.28 Å
O ×4 at 0.8157 0.4346 0.5449; neighbours 1 S at 1.44 Å, 1 K at 2.49 Å
O ×2 at 0.9940 0.2500 0.8984; neighbours 1 S at 1.48 Å, 3 K at 3.09–3.32 Å
Volume 383.7 Å³ per formula unit, formation energy −3466 kJ/mol

K6CuSi2O8
Space group P-1 (No. 2), 17 atoms in the conventional cell
Cell: a = 6.137 Å, b = 6.622 Å, c = 7.482 Å, α = 83.18 °, β = 87.40 °, γ = 70.05 °
K ×2 at 0.6518 0.8281 0.1664; neighbours 6 O at 2.62–3.19 Å
K ×2 at 0.8019 0.3044 0.9747; neighbours 6 O at 2.62–2.90 Å
K ×2 at 0.2744 0.8155 0.5625; neighbours 7 O at 2.70–3.42 Å
Cu ×1 at 0.0000 0.5000 0.5000; neighbours 4 O at 1.94 Å
Si ×2 at 0.7814 0.7609 0.7315; neighbours 4 O at 1.62–1.67 Å
O ×2 at 0.5640 0.7254 0.8440; neighbours 1 Si at 1.62 Å, 5 K at 2.62–2.79 Å
O ×2 at 0.8332 0.9709 0.7828; neighbours 1 Si at 1.62 Å, 6 K at 2.72–3.19 Å
O ×2 at 0.0197 0.5426 0.7524; neighbours 1 Si at 1.67 Å, 1 Cu at 1.96 Å, 4 K at 2.62–2.97 Å
O ×2 at 0.7435 0.7695 0.5109; neighbours 1 Si at 1.67 Å, 1 Cu at 1.94 Å, 4 K at 2.62–3.42 Å
Volume 283.8 Å³ per formula unit, formation energy −3743 kJ/mol

KCuTa3O9
Space group Pmna (No. 53), 56 atoms in the conventional cell
Cell: a = 7.599 Å, b = 8.808 Å, c = 10.135 Å
K ×4 at 0.5000 0.5851 0.7403; neighbours 12 O at 2.71–3.41 Å
Ta ×4 at 0.2500 0.9288 0.7500; neighbours 6 O at 1.92–2.01 Å
Ta ×8 at 0.2543 0.2998 0.9368; neighbours 6 O at 1.92–2.04 Å
Cu ×2 at 0.5000 0.0000 0.5000; neighbours 4 O at 1.96–2.05 Å
Cu ×2 at 0.0000 0.0000 0.5000; neighbours 4 O at 1.96 Å
O ×4 at 0.3141 0.5000 0.5000; neighbours 2 Ta at 1.95 Å, 2 K at 2.91 Å
O ×8 at 0.2109 0.7739 0.6205; neighbours 2 Ta at 1.92–1.99 Å, 2 K at 2.71–3.01 Å
O ×8 at 0.3164 0.0839 0.8855; neighbours 1 Cu at 1.96 Å, 2 Ta at 2.00–2.03 Å
O ×4 at 0.2500 0.3555 0.7500; neighbours 2 Ta at 1.96 Å, 2 K at 2.78 Å
O ×4 at 0.5000 0.9415 0.6865; neighbours 1 Cu at 1.96 Å, 2 Ta at 2.01 Å, 1 K at 3.19 Å
O ×4 at 0.5000 0.6474 0.0600; neighbours 2 Ta at 1.92 Å, 2 K at 2.88–3.29 Å
O ×4 at 0.0000 0.7747 0.0526; neighbours 2 Ta at 2.04 Å, 1 Cu at 2.05 Å, 1 K at 3.41 Å
Volume 169.6 Å³ per formula unit, formation energy −3678 kJ/mol

KCuTeO6
Space group P312 (No. 149), 9 atoms in the conventional cell
Cell: a = 5.046 Å, c = 5.910 Å
K ×1 at 0.3333 0.6667 0.0000; neighbours 6 O at 2.69 Å
Cu ×1 at 0.6667 0.3333 0.5000; neighbours 6 O at 1.89 Å
Te ×1 at 0.0000 0.0000 0.5000; neighbours 6 O at 1.92 Å
O ×6 at 0.7112 0.6617 0.6809; neighbours 1 Cu at 1.89 Å, 1 Te at 1.92 Å, 1 K at 2.69 Å
Volume 130.3 Å³ per formula unit, formation energy −709 kJ/mol

KCu5V3O13
Space group P-1 (No. 2), 44 atoms in the conventional cell
Cell: a = 6.048 Å, b = 8.233 Å, c = 10.641 Å, α = 97.87 °, β = 92.70 °, γ = 90.52 °
K ×2 at 0.7561 0.4819 0.5993; neighbours 10 O at 2.74–3.22 Å
V ×2 at 0.2410 0.1280 0.4951; neighbours 4 O at 1.67–1.92 Å
V ×2 at 0.2532 0.1833 0.1201; neighbours 4 O at 1.66–1.82 Å
V ×2 at 0.2614 0.4719 0.7867; neighbours 4 O at 1.68–1.74 Å
Cu ×2 at 0.0051 0.1038 0.7735; neighbours 5 O at 1.93–2.25 Å
Cu ×2 at 0.7418 0.1907 0.3545; neighbours 5 O at 1.94–2.27 Å
Cu ×2 at 0.2827 0.8560 0.9405; neighbours 5 O at 1.92–2.23 Å
Cu ×2 at 0.2206 0.6104 0.1038; neighbours 5 O at 1.90–2.15 Å
Cu ×2 at 0.4918 0.8942 0.2320; neighbours 5 O at 1.94–2.22 Å
O ×2 at 0.2461 0.0507 0.6571; neighbours 1 V at 1.92 Å, 3 Cu at 1.94–1.98 Å
O ×2 at 0.4561 0.2515 0.4827; neighbours 1 V at 1.67 Å, 1 Cu at 2.27 Å, 2 K at 2.74–2.77 Å
O ×2 at 0.2541 0.5772 0.6624; neighbours 1 V at 1.68 Å, 1 Cu at 1.94 Å, 3 K at 2.76–3.22 Å
O ×2 at 0.9747 0.6530 0.2223; neighbours 1 V at 1.74 Å, 2 Cu at 2.00 Å, 1 K at 2.79 Å
O ×2 at 0.0163 0.1260 0.1870; neighbours 1 V at 1.72 Å, 2 Cu at 2.00–2.23 Å
O ×2 at 0.0042 0.2323 0.4692; neighbours 1 V at 1.71 Å, 1 Cu at 1.95 Å, 2 K at 2.80–2.95 Å
O ×2 at 0.2339 0.3841 0.1195; neighbours 1 V at 1.66 Å, 1 Cu at 1.90 Å, 1 K at 3.04 Å
O ×2 at 0.2564 0.9661 0.3831; neighbours 1 V at 1.67 Å, 2 Cu at 2.22–2.25 Å
O ×2 at 0.2808 0.6138 0.9239; neighbours 1 V at 1.74 Å, 2 Cu at 1.97 Å
O ×2 at 0.2357 0.8442 0.1165; neighbours 4 Cu at 1.91–1.94 Å
O ×2 at 0.5097 0.1351 0.2024; neighbours 1 V at 1.82 Å, 3 Cu at 2.03–2.09 Å
O ×2 at 0.4840 0.3458 0.7748; neighbours 1 V at 1.71 Å, 2 Cu at 1.97–2.15 Å, 1 K at 2.88 Å
O ×2 at 0.7284 0.9050 0.0347; neighbours 1 V at 1.72 Å, 1 Cu at 1.95 Å
Volume 262.1 Å³ per formula unit, formation energy −3578 kJ/mol

KCu2YO4
Space group P4/mmm (No. 123), 8 atoms in the conventional cell
Cell: a = 3.840 Å, c = 6.969 Å
K ×1 at 0.0000 0.0000 0.0000; neighbours 8 O at 2.82 Å
Y ×1 at 0.0000 0.0000 0.5000; neighbours 8 O at 2.38 Å
Cu ×2 at 0.5000 0.5000 0.7233; neighbours 4 O at 1.93 Å
O ×4 at 0.0000 0.5000 0.7030; neighbours 2 Cu at 1.93 Å, 2 Y at 2.38 Å, 2 K at 2.82 Å
Volume 102.7 Å³ per formula unit, formation energy −1501 kJ/mol

---

Relaxed crystal structure (±0.03 eV per atom)

K3Cu4S4
Space group Pbam (No. 55), 22 atoms in the conventional cell
Cell: a = 7.743 Å, b = 15.541 Å, c = 3.806 Å
K ×4 at 0.0182 0.2328 0.0000; neighbours 6 S at 3.21–3.27 Å
K ×2 at 0.0000 0.0000 0.5000; neighbours 6 S at 3.13–3.18 Å
Cu ×4 at 0.0707 0.4151 0.5000; neighbours 3 S at 2.26–2.30 Å
Cu ×4 at 0.3457 0.0606 0.0000; neighbours 3 S at 2.31 Å
S ×4 at 0.2965 0.1414 0.5000; neighbours 3 Cu at 2.30 Å, 5 K at 3.18–3.22 Å
S ×4 at 0.2281 0.4157 0.0000; neighbours 3 Cu at 2.26–2.32 Å, 4 K at 3.13–3.27 Å
Volume 229.0 Å³ per formula unit, formation energy −8.96 eV per formula unit

---

Reactions of solids, 0 K

KF + TaF5 → KTaF6
Formation energies (kJ/mol): KF -568; TaF5 -1924; KTaF6 -2630.
ΔE = 1×(-2630) − 1×(-568) − 1×(-1924) = -138 ± 6 kJ/mol

YBr3 + 2 BaBr2 → Ba2YBr7
Formation energies (kJ/mol): YBr3 -834.01; BaBr2 -747.46; Ba2YBr7 -2329.51.
ΔE = 1×(-2329.51) − 1×(-834.01) − 2×(-747.46) ≈ -1 ± 7 kJ/mol

7 Sm2Te3 + 3 Cs2Te → 2 Cs3Sm7Te12
Formation energies (kJ/mol): Sm2Te3 -811.4; Cs2Te -354.6; Cs3Sm7Te12 -3497.8.
ΔE = 2×(-3497.8) − 7×(-811.4) − 3×(-354.6) ≈ -252 ± 120 kJ/mol

2 CsI + HgI2 → Cs2HgI4
Formation energies (kJ/mol): CsI -348.2; HgI2 -105.0; Cs2HgI4 -821.6.
ΔE = 1×(-821.6) − 2×(-348.2) − 1×(-105.0) ≈ -20 ± 5 kJ/mol

3 Cs2O + Tm2O3 → 2 Cs3TmO3
Formation energies (kJ/mol): Cs2O -339; Tm2O3 -1901; Cs3TmO3 -1494.
ΔE = 2×(-1494) − 3×(-339) − 1×(-1901) = -70 ± 20 kJ/mol

P2O5 + 2 PdO → Pd2P2O7
Formation energies (kJ/mol): P2O5 -1522; PdO -113; Pd2P2O7 -1848.
ΔE = 1×(-1848) − 1×(-1522) − 2×(-113) = -100 ± 18 kJ/mol

3 RbF + ErF3 → Rb3ErF6
Formation energies (kJ/mol): RbF -557.6; ErF3 -1707.1; Rb3ErF6 -3375.3.
ΔE = 1×(-3375.3) − 3×(-557.6) − 1×(-1707.1) ≈ 5 ± 7 kJ/mol

2 PbO + SO3 → Pb2SO5
Formation energies (kJ/mol): PbO -217.4; SO3 -468.2; Pb2SO5 -1162.7.
ΔE = 1×(-1162.7) − 2×(-217.4) − 1×(-468.2) ≈ -260 ± 18 kJ/mol